Relaxed crystal structures (calculated, ±0.05 eV per atom)

CuBiP2O8
Space group P2_1/m (No. 11), 24 atoms in the conventional cell
Cell: a = 4.866 Å, b = 6.259 Å, c = 9.890 Å, β = 96.73 °
Cu ×2 at 0.1534 0.2500 0.7027
Bi ×2 at 0.6021 0.7500 0.8004
P ×2 at 0.6711 0.2500 0.9103
P ×2 at 0.1085 0.7500 0.5950
O ×2 at 0.2577 0.7500 0.9347
O ×2 at 0.3592 0.2500 0.8780
O ×4 at 0.8085 0.0594 0.8443
O ×4 at 0.2705 0.5589 0.6696
O ×2 at 0.8029 0.7500 0.6183
O ×2 at 0.8724 0.2500 0.5556
Volume 149.6 Å³ per formula unit, formation energy -21.60 eV per formula unit

---

Ce2Cu3Sn3
Space group P4/mmm (No. 123), 8 atoms in the conventional cell
Cell: a = 3.461 Å, c = 13.991 Å
Ce ×2 at 0.5000 0.5000 0.7629
Cu ×2 at 0.0000 0.0000 0.1007
Cu ×1 at 0.5000 0.5000 0.5000
Sn ×2 at 0.0000 0.0000 0.3958
Sn ×1 at 0.5000 0.5000 0.0000
Volume 167.6 Å³ per formula unit, formation energy -2.04 eV per formula unit

---

NaMgNiIO6
Space group R3 (No. 146), 30 atoms in the conventional cell
Cell: a = 5.192 Å, c = 14.304 Å
Na ×3 at 0.0000 0.0000 0.3264
Mg ×3 at 0.0000 0.0000 0.6049
Ni ×3 at 0.6667 0.3333 0.4557
I ×3 at 0.3333 0.6667 0.4714
O ×9 at 0.3432 0.3649 0.5410
O ×9 at 0.0370 0.4032 0.3895
Volume 111.3 Å³ per formula unit, formation energy -14.35 eV per formula unit

---

Mg6TiNbO8
Space group P4/mmm (No. 123), 16 atoms in the conventional cell
Cell: a = 4.299 Å, c = 8.567 Å
Mg ×1 at 0.5000 0.5000 0.0000
Mg ×1 at 0.5000 0.5000 0.5000
Mg ×4 at 0.5000 0.0000 0.7527
Ti ×1 at 0.0000 0.0000 0.0000
Nb ×1 at 0.0000 0.0000 0.5000
O ×2 at 0.0000 0.0000 0.7562
O ×2 at 0.5000 0.5000 0.7491
O ×2 at 0.5000 0.0000 0.0000
O ×2 at 0.5000 0.0000 0.5000
Volume 158.4 Å³ per formula unit, formation energy -42.43 eV per formula unit

---

BaMn2FeSi2O9
Space group C2 (No. 5), 60 atoms in the conventional cell
Cell: a = 20.102 Å, b = 6.914 Å, c = 5.366 Å, β = 96.13 °
Ba ×4 at 0.2813 0.4935 0.7623
Mn ×2 at 0.0000 0.7755 0.0000
Mn ×2 at 0.0000 0.2431 0.0000
Mn ×2 at 0.5000 0.5240 0.5000
Mn ×2 at 0.0000 0.5036 0.5000
Fe ×4 at 0.3584 0.9891 0.7934
Si ×4 at 0.3656 0.2716 0.2964
Si ×4 at 0.3605 0.7247 0.2966
O ×4 at 0.4571 0.5336 0.7965
O ×4 at 0.3393 0.4961 0.2866
O ×4 at 0.4469 0.2667 0.3268
O ×4 at 0.4411 0.7495 0.3278
O ×4 at 0.3335 0.1852 0.0328
O ×4 at 0.3260 0.8058 0.0328
O ×4 at 0.3334 0.1836 0.5327
O ×4 at 0.3244 0.8063 0.5283
O ×4 at 0.4509 0.9712 0.8246
Volume 185.4 Å³ per formula unit, formation energy -40.25 eV per formula unit

---

NbNiP2
Space group Pnma (No. 62), 16 atoms in the conventional cell
Cell: a = 5.388 Å, b = 3.341 Å, c = 12.084 Å
Nb ×4 at 0.4817 0.2500 0.8299
Ni ×4 at 0.0227 0.7500 0.0856
P ×4 at 0.1894 0.7500 0.5356
P ×4 at 0.1344 0.7500 0.8097
Volume 54.4 Å³ per formula unit, formation energy -3.23 eV per formula unit